Li2Bi2B2O7 polymorphs (computed, ±7 meV/atom)

A) P2_1/c, 163.0 Å³ per formula unit, relative energy 8 meV/atom; a = 9.772 Å, b = 6.911 Å, c = 10.768 Å, β = 116.3 °
   Li: 3 to 4 O at 1.87–2.16 Å
   Bi: 6 to 7 O at 2.10–2.86 Å
   B: 3 O at 1.35–1.41 Å
   O: 0 to 4 Bi at 2.10–2.86 Å, 0 to 1 B at 1.35–1.41 Å, 0 to 2 Li at 1.87–2.16 Å

B) P1, 159.0 Å³ per formula unit, relative energy 0 meV/atom; a = 7.888 Å, b = 8.186 Å, c = 8.318 Å, α = 89.8 °, β = 88.6 °, γ = 62.6 °
   Li: 4 to 5 O at 1.82–2.48 Å
   Bi: 4 to 6 O at 2.03–2.87 Å
   B: 3 O at 1.35–1.41 Å
   O: 0 to 1 B at 1.35–1.41 Å, 1 to 2 Li at 1.82–2.48 Å, 1 to 2 Bi at 2.03–2.87 Å

---

LiBiB2O6 polymorphs (±1.5 kcal/mol)

a) R-3, 98.8 Å³ per formula unit, relative energy 0.0 kcal/mol; a = 4.758 Å, c = 15.113 Å
   Li (0.667, 0.333, 0.833): 6 O at 2.15 Å
   Bi (0.000, 0.000, 0.000): 6 O at 2.08 Å
   B (0.333, 0.667, 0.921): 3 O at 1.38 Å
   O (0.288, 0.997, 0.747): 1 B at 1.38 Å, 1 Bi at 2.08 Å, 1 Li at 2.15 Å

b) P2_1/c, 102.3 Å³ per formula unit, relative energy 10.3 kcal/mol; a = 4.510 Å, b = 5.793 Å, c = 8.866 Å, β = 118.0 °
   Li (0.500, 0.500, 0.500): 6 O at 2.07–2.36 Å
   Bi (0.000, 0.500, 0.000): 6 O at 2.07 Å
   B (0.736, 0.136, 0.741): 3 O at 1.37 Å
   O (0.011, 0.454, 0.236): 1 B at 1.37 Å, 1 Bi at 2.08 Å, 1 Li at 2.36 Å
   O (0.758, 0.191, 0.898): 1 B at 1.38 Å, 1 Bi at 2.07 Å, 1 Li at 2.09 Å
   O (0.446, 0.184, 0.594): 1 B at 1.38 Å, 1 Bi at 2.07 Å, 1 Li at 2.07 Å

---

BiB3O6 polymorphs

1) P2_1/c, 102.1 Å³ per formula unit, energy above the lowest 3.5 kcal/mol; a = 4.408 Å, b = 6.713 Å, c = 13.877 Å, β = 95.8 °
   Bi: 9 O at 2.20–2.91 Å
   B: 3 to 4 O at 1.35–1.49 Å
   O: 1 to 2 B at 1.35–1.49 Å, 1 to 3 Bi at 2.20–2.91 Å
2) C2, 110.2 Å³ per formula unit, energy above the lowest 6.5 kcal/mol; a = 7.122 Å, b = 4.946 Å, c = 6.490 Å, β = 105.4 °
   Bi: 6 O at 2.09–2.62 Å
   B: 3 to 4 O at 1.34–1.49 Å
   O: 1 to 2 B at 1.34–1.49 Å, 0 to 2 Bi at 2.09–2.62 Å
3) P2_1/c, 89.5 Å³ per formula unit, energy above the lowest 1.2 kcal/mol; a = 4.239 Å, b = 11.661 Å, c = 7.243 Å, β = 91.1 °
   Bi: 6 O at 2.19–2.71 Å
   B: 4 O at 1.43–1.53 Å
   O: 1 to 3 B at 1.43–1.53 Å, 0 to 2 Bi at 2.19–2.71 Å
4) C2, 110.6 Å³ per formula unit, energy above the lowest 6.5 kcal/mol; a = 7.097 Å, b = 4.980 Å, c = 6.496 Å, β = 105.5 °
   Bi: 6 O at 2.09–2.62 Å
   B: 3 to 4 O at 1.34–1.49 Å
   O: 1 to 2 B at 1.34–1.49 Å, 0 to 2 Bi at 2.09–2.62 Å
5) Pca2_1, 86.7 Å³ per formula unit, energy above the lowest 0.0 kcal/mol; a = 18.370 Å, b = 4.427 Å, c = 4.262 Å
   Bi: 7 O at 2.25–2.72 Å
   B: 4 O at 1.42–1.55 Å
   O: 1 to 3 B at 1.42–1.55 Å, 0 to 3 Bi at 2.25–2.72 Å